Crystal structure (computed, from a machine-learned potential, ±0.03 eV per atom)

### Na2Ca3TiS6O24
Space group P3 (No. 143), 108 atoms in the conventional cell
Cell: a = 8.699 Å, c = 23.234 Å
Na ×1 at 0.3333 0.6667 0.5042
Na ×1 at 0.3333 0.6667 0.0052
Na ×1 at 0.0000 0.0000 0.8414
Na ×1 at 0.0000 0.0000 0.3421
Na ×1 at 0.6667 0.3333 0.1667
Na ×1 at 0.6667 0.3333 0.6586
Ca ×1 at 0.3333 0.6667 0.6451
Ca ×1 at 0.3333 0.6667 0.1518
Ca ×1 at 0.0000 0.0000 0.6896
Ca ×1 at 0.0000 0.0000 0.1902
Ca ×1 at 0.0000 0.0000 0.9838
Ca ×1 at 0.0000 0.0000 0.4905
Ca ×1 at 0.6667 0.3333 0.5169
Ca ×1 at 0.6667 0.3333 0.3071
Ca ×1 at 0.6667 0.3333 0.8036
Ti ×1 at 0.3333 0.6667 0.3486
Ti ×1 at 0.3333 0.6667 0.8558
Ti ×1 at 0.6667 0.3333 0.0132
S ×3 at 0.6336 0.6770 0.2510
S ×3 at 0.6237 0.9364 0.7593
S ×3 at 0.3178 0.0133 0.5863
S ×3 at 0.3160 0.3085 0.0761
S ×3 at 0.9655 0.3514 0.9152
S ×3 at 0.9757 0.6364 0.4082
O ×3 at 0.5175 0.6613 0.3007
O ×3 at 0.5241 0.8412 0.8155
O ×3 at 0.1920 0.7471 0.7138
O ×3 at 0.1591 0.4179 0.2007
O ×3 at 0.2378 0.0397 0.6384
O ×3 at 0.2297 0.1970 0.1254
O ×3 at 0.7451 0.9501 0.0249
O ×3 at 0.8083 0.7398 0.5349
O ×3 at 0.8711 0.3718 0.9661
O ×3 at 0.9046 0.5163 0.4566
O ×3 at 0.4357 0.3127 0.3553
O ×3 at 0.4742 0.1207 0.8629
O ×3 at 0.3332 0.4955 0.3990
O ×3 at 0.3589 0.8517 0.9178
O ×3 at 0.2669 0.8244 0.5806
O ×3 at 0.3858 0.4973 0.0863
O ×3 at 0.0023 0.8120 0.7709
O ×3 at 0.9867 0.1822 0.2654
O ×3 at 0.9721 0.1884 0.9204
O ×3 at 0.9982 0.8107 0.4193
O ×3 at 0.7142 0.1898 0.0639
O ×3 at 0.6084 0.4875 0.5909
O ×3 at 0.6114 0.5013 0.2394
O ×3 at 0.5923 0.0839 0.7501
Volume 507.5 Å³ per formula unit, formation energy −80.12 eV per formula unit